Crystal structures (calculated, ±0.03 eV per atom)

### Ca4Mn3SbO12
Space group P-1 (No. 2), 20 atoms in the conventional cell
Cell: a = 5.317 Å, b = 5.376 Å, c = 7.573 Å, α = 89.95 °, β = 89.93 °, γ = 89.98 °
Ca ×2 at 0.0060 0.9630 0.2660
Ca ×2 at 0.4906 0.4553 0.2651
Mn ×1 at 0.5000 0.0000 0.5000
Mn ×1 at 0.5000 0.0000 0.0000
Mn ×1 at 0.0000 0.5000 0.5000
Sb ×1 at 0.0000 0.5000 0.0000
O ×2 at 0.2833 0.7151 0.4647
O ×2 at 0.6985 0.2957 0.9573
O ×2 at 0.9216 0.5190 0.2520
O ×2 at 0.2138 0.2173 0.4643
O ×2 at 0.7970 0.7995 0.9565
O ×2 at 0.5728 0.0171 0.2477
Volume 216.4 Å³ per formula unit, formation energy -50.77 eV per formula unit

---

### Ca3Mn2Sb2O12
Space group P1 (No. 1), 19 atoms in the conventional cell
Cell: a = 5.294 Å, b = 5.337 Å, c = 7.649 Å, α = 90.10 °, β = 90.05 °, γ = 90.41 °
Ca ×1 at 0.4496 0.5105 0.9983
Ca ×1 at 0.5437 0.4923 0.4986
Ca ×1 at 0.0385 0.0090 0.4982
Mn ×1 at 0.9999 0.4946 0.2333
Mn ×1 at 0.0008 0.5078 0.7482
Sb ×1 at 0.5072 0.9974 0.2419
Sb ×1 at 0.5085 0.0011 0.7564
O ×1 at 0.2878 0.2888 0.2882
O ×1 at 0.7893 0.2197 0.6947
O ×1 at 0.6982 0.6898 0.7782
O ×1 at 0.2090 0.7815 0.2128
O ×1 at 0.7868 0.2186 0.3043
O ×1 at 0.2103 0.7867 0.7940
O ×1 at 0.4825 0.9258 0.4998
O ×1 at 0.2913 0.2950 0.7136
O ×1 at 0.0068 0.4225 0.0052
O ×1 at 0.6989 0.6865 0.2238
O ×1 at 0.5331 0.0884 0.9998
O ×1 at 0.9968 0.5775 0.5108
Volume 216.1 Å³ per formula unit, formation energy -42.83 eV per formula unit

---

### Ca3Mn2SbO9
Space group P-1 (No. 2), 60 atoms in the conventional cell
Cell: a = 5.470 Å, b = 7.526 Å, c = 16.200 Å, α = 89.92 °, β = 88.03 °, γ = 89.84 °
Ca ×2 at 0.5418 0.7426 0.8214
Ca ×2 at 0.5553 0.7350 0.4942
Ca ×2 at 0.5540 0.7453 0.1695
Ca ×2 at 0.0304 0.7364 0.6677
Ca ×2 at 0.0546 0.7374 0.3361
Ca ×2 at 0.0362 0.7497 0.9975
Mn ×2 at 0.9946 0.4978 0.8301
Mn ×1 at 0.0000 0.5000 0.5000
Mn ×2 at 0.9915 0.0014 0.8310
Mn ×1 at 0.0000 0.0000 0.5000
Mn ×2 at 0.4906 0.5030 0.6627
Sb ×1 at 0.5000 0.5000 0.0000
Sb ×1 at 0.5000 0.0000 0.0000
Sb ×2 at 0.4885 0.9979 0.6614
O ×2 at 0.7551 0.5361 0.7282
O ×2 at 0.8022 0.5380 0.4059
O ×2 at 0.7836 0.5474 0.0646
O ×2 at 0.2147 0.0479 0.9368
O ×2 at 0.1913 0.0442 0.5967
O ×2 at 0.2279 0.0447 0.2741
O ×2 at 0.4689 0.7499 0.9641
O ×2 at 0.4597 0.7458 0.6328
O ×2 at 0.4954 0.7467 0.3135
O ×2 at 0.9652 0.7490 0.8550
O ×2 at 0.9762 0.7522 0.5257
O ×2 at 0.9800 0.7502 0.1958
O ×2 at 0.2775 0.5412 0.7573
O ×2 at 0.2945 0.5366 0.4329
O ×2 at 0.2952 0.5490 0.0993
O ×2 at 0.7024 0.0507 0.8999
O ×2 at 0.6992 0.0437 0.5614
O ×2 at 0.7167 0.0444 0.2388
Volume 166.6 Å³ per formula unit, formation energy -38.06 eV per formula unit